## Polymorphs of Li4ZrO4 (computed, ±6 kJ/mol)

A) Cmcm, 94.5 Å³ per formula unit, relative energy 0.0 kJ/mol; a = 8.144 Å, b = 7.264 Å, c = 6.391 Å
   Li: 4 O at 1.93–2.10 Å
   Zr: 4 O at 1.97 Å
   O: 4 Li at 1.93–2.10 Å, 1 Zr at 1.97 Å
B) P2_1/c, 93.7 Å³ per formula unit, relative energy 24.9 kJ/mol; a = 5.219 Å, b = 15.036 Å, c = 5.290 Å, β = 115.5 °
   Li: 4 O at 1.86–2.15 Å
   Zr: 5 O at 1.96–2.29 Å
   O: 3 to 5 Li at 1.86–2.15 Å, 1 to 2 Zr at 1.96–2.29 Å

---

## Polymorphs of Li5AuO4

a) I-4, 95.2 Å³ per formula unit, energy above the lowest 49.2 kJ/mol; a = 7.280 Å, c = 3.594 Å
   Li: 4 O at 1.90–2.04 Å
   Au: 4 O at 2.02 Å
   O: 5 Li at 1.90–2.04 Å, 1 Au at 2.02 Å
b) C2/m, 100.1 Å³ per formula unit, energy above the lowest 0.0 kJ/mol; a = 4.665 Å, b = 9.443 Å, c = 4.656 Å, β = 102.4 °
   Li: 4 O at 1.93–2.03 Å
   Au: 4 O at 2.00 Å
   O: 5 Li at 1.93–2.03 Å, 1 Au at 2.00 Å
c) P-1, 94.3 Å³ per formula unit, energy above the lowest 50.6 kJ/mol; a = 3.580 Å, b = 5.136 Å, c = 10.648 Å, α = 100.5 °, β = 93.1 °, γ = 100.3 °
   Li: 4 O at 1.88–2.13 Å
   Au: 4 O at 2.00 Å
   O: 5 Li at 1.88–2.13 Å, 1 Au at 2.00 Å
d) Fddd, 100.1 Å³ per formula unit, energy above the lowest 0.0 kJ/mol; a = 5.839 Å, b = 7.267 Å, c = 18.879 Å
   Li: 4 O at 1.93–2.03 Å
   Au: 4 O at 2.00 Å
   O: 5 Li at 1.93–2.03 Å, 1 Au at 2.00 Å

---

## Polymorphs of Li5BO4 (±1.5 kcal/mol)

A) Pbca, 76.8 Å³ per formula unit, relative energy 0.0 kcal/mol; a = 4.862 Å, b = 14.884 Å, c = 8.485 Å
   Li: 4 to 6 O at 1.86–2.36 Å
   B: 4 O at 1.48–1.51 Å
   O: 1 B at 1.48–1.51 Å, 5 to 6 Li at 1.86–2.36 Å
B) Pbca, 78.9 Å³ per formula unit, relative energy 10.6 kcal/mol; a = 8.477 Å, b = 8.486 Å, c = 8.780 Å
   Li: 4 O at 1.82–2.31 Å
   B: 4 O at 1.48–1.53 Å
   O: 1 B at 1.48–1.53 Å, 5 Li at 1.82–2.31 Å
C) Pbca, 78.1 Å³ per formula unit, relative energy 2.4 kcal/mol; a = 8.328 Å, b = 8.697 Å, c = 8.625 Å
   Li: 4 O at 1.82–2.10 Å
   B: 4 O at 1.50–1.53 Å
   O: 1 B at 1.50–1.53 Å, 5 Li at 1.82–2.10 Å
D) Pmmn, 78.5 Å³ per formula unit, relative energy 0.8 kcal/mol; a = 5.859 Å, b = 5.967 Å, c = 4.489 Å
   Li: 4 O at 1.91–1.97 Å
   B: 4 O at 1.51 Å
   O: 1 B at 1.51 Å, 5 Li at 1.91–1.97 Å

---

## Polymorphs of Li5BiS4 (±7 meV/atom)

a) P4_2/nmc, 197.5 Å³ per formula unit, relative energy 34 meV/atom
   Li: 4 S at 2.34–2.64 Å
   Bi: 4 S at 2.63–2.72 Å
   S: 4 to 6 Li at 2.34–2.64 Å, 1 Bi at 2.63–2.72 Å
b) Immm, 186.4 Å³ per formula unit, relative energy 0 meV/atom
   Li: 4 S at 2.43–2.53 Å
   Bi: 6 S at 2.77–2.85 Å
   S: 4 to 6 Li at 2.43–2.53 Å, 1 to 2 Bi at 2.77–2.85 Å
c) Cmc2_1, 181.4 Å³ per formula unit, relative energy 5 meV/atom
   Li: 4 S at 2.40–2.80 Å
   Bi: 6 S at 2.53–3.36 Å
   S: 4 to 8 Li at 2.40–2.80 Å, 0 to 2 Bi at 2.53–3.36 Å
d) Pbca, 188.6 Å³ per formula unit, relative energy 4 meV/atom
   Li: 4 S at 2.34–2.56 Å
   Bi: 4 S at 2.59–2.83 Å
   S: 5 Li at 2.34–2.56 Å, 1 Bi at 2.59–2.83 Å

---

## Polymorphs of Li5Co2Fe3O10 (±13 kJ/mol)

1) P-1, 169.3 Å³ per formula unit, energy above the lowest 0.0 kJ/mol
   Li: 6 O at 1.95–2.43 Å
   Fe: 6 O at 1.90–2.14 Å
   Co: 6 O at 1.88–2.04 Å
   O: 0 to 3 Fe at 1.90–2.14 Å, 1 to 2 Co at 1.88–2.04 Å, 2 to 4 Li at 1.95–2.43 Å
2) P-1, 167.4 Å³ per formula unit, energy above the lowest 12.7 kJ/mol
   Li: 6 O at 1.96–2.31 Å
   Fe: 6 O at 1.91–2.13 Å
   Co: 6 O at 1.91–2.02 Å
   O: 1 to 3 Fe at 1.91–2.13 Å, 1 to 2 Co at 1.91–2.02 Å, 2 to 4 Li at 1.96–2.31 Å

---

## Polymorphs of Li5Co2Mn3O10

A) P-1, 169.4 Å³ per formula unit, energy above the lowest 0.0 kJ/mol; a = 5.027 Å, b = 5.056 Å, c = 7.510 Å, α = 104.0 °, β = 108.8 °, γ = 99.1 °
   Li: 6 O at 1.97–2.26 Å
   Mn: 6 O at 1.86–2.17 Å
   Co: 6 O at 1.88–1.99 Å
   O: 0 to 3 Mn at 1.86–2.17 Å, 1 to 2 Co at 1.88–1.99 Å, 2 to 4 Li at 1.97–2.26 Å

B) P-1, 192.9 Å³ per formula unit, energy above the lowest 684.9 kJ/mol; a = 5.504 Å, b = 5.994 Å, c = 6.557 Å, α = 100.2 °, β = 98.8 °, γ = 111.2 °
   Li: 4 to 6 O at 1.80–2.41 Å
   Mn: 6 O at 1.94–2.29 Å
   Co: 6 O at 1.98–2.26 Å
   O: 1 to 3 Mn at 1.94–2.29 Å, 1 to 3 Li at 1.80–2.41 Å, 1 to 2 Co at 1.98–2.26 Å, 0 to 1 O at 1.53 Å